## Lowest-energy products of mixtures of solids, 0 K (computed)

5 TcO2 + 6 V = 5 Tc + 2 V3O5
Formation energies (kcal/mol): TcO2 -107.2; V 0.0; Tc 0.0; V3O5 -471.0.
ΔE = 5×(0.0) + 2×(-471.0) − 5×(-107.2) − 6×(0.0) ≈ -406 ± 10 kcal/mol

CuO + Li2O = Li2CuO2
Formation energies (kcal/mol): CuO -37.1; Li2O -143.6; Li2CuO2 -187.3.
ΔE = 1×(-187.3) − 1×(-37.1) − 1×(-143.6) ≈ -7 ± 1.9 kcal/mol

MgSe + SrSe: no products of lower energy found


Tc2O7 + WO3: no products of lower energy found
Yb2Se3 + Dy2Se3: no products of lower energy found
YI3 + ZrI4: no products of lower energy found
2 WF6 + 3 Th ⟶ 2 W + 3 ThF4   -28.55 ± 0.3 eV


## Bond lengths by coordination number

{"bond": "Tc(IV)–O", "neighbours": "6", "average length, median (Å)": "2.00", "average length, middle 80% (Å)": "1.97–2.02", "crystals": "9", "example": "SrTcO3"}


## Lowest-energy products of mixtures of solids, 0 K

2 Tc2O7 + 3 Tl2O ⟶ 4 TcO2 + 3 Tl2O3   −414 ± 40 kJ/mol
2 Lu2S3 + 3 Na ⟶ Lu + 3 NaLuS2   −214 ± 40 kJ/mol


## Bond lengths by coordination number

| bond | neighbours | average length, median (Å) | average length, middle 80% (Å) | crystals | example |
| --- | --- | --- | --- | --- | --- |
| Tc(V)–O | 6 | 1.92 | 1.90–1.93 | 4 | LiTcO3 |


## Crystal structures (±0.7 kcal/mol per atom)

### Tc2O7
Space group Pbca (No. 61), 36 atoms in the conventional cell
Cell: a = 5.521 Å, b = 13.612 Å, c = 7.292 Å
Tc ×8 at 0.2943 0.8929 0.4873; neighbours 4 O at 1.68–1.85 Å
O ×8 at 0.0558 0.9148 0.6270; neighbours 1 Tc at 1.69 Å
O ×4 at 0.5000 0.5000 0.0000; neighbours 2 Tc at 1.85 Å
O ×8 at 0.1904 0.6207 0.7715; neighbours 1 Tc at 1.69 Å
O ×8 at 0.4319 0.7113 0.0540; neighbours 1 Tc at 1.68 Å
Volume 137.0 Å³ per formula unit, formation energy -253 kcal/mol

### TlTcO3
Space group Pm-3m (No. 221), 5 atoms in the conventional cell
Cell: a = 3.924 Å
Tl ×1 at 0.0000 0.0000 0.0000; neighbours 12 O at 2.77 Å
Tc ×1 at 0.5000 0.5000 0.5000; neighbours 6 O at 1.96 Å
O ×3 at 0.5000 0.5000 0.0000; neighbours 2 Tc at 1.96 Å, 4 Tl at 2.77 Å
Volume 60.4 Å³ per formula unit, formation energy -135 kcal/mol
Same arrangement of atoms: DySnO3, AcCrO3, YbNbO3, SmCrO3


## Crystal structures (±0.04 eV per atom)

### UTcO3
Space group Pm-3m (No. 221), 5 atoms in the conventional cell
Cell: a = 3.940 Å
U ×1; neighbours 12 O at 2.79 Å
Tc ×1; neighbours 6 O at 1.97 Å
O ×3; neighbours 2 Tc at 1.97 Å, 4 U at 2.79 Å
Volume 61.2 Å³ per formula unit, formation energy -9.92 eV per formula unit
Same arrangement of atoms: KBiO3, EuGeO3, CsTmCl3, YbTaO3

---

### YbTcO3
Space group Pm-3m (No. 221), 5 atoms in the conventional cell
Cell: a = 3.907 Å
Yb ×1; neighbours 12 O at 2.76 Å
Tc ×1; neighbours 6 O at 1.95 Å
O ×3; neighbours 2 Tc at 1.95 Å, 4 Yb at 2.76 Å
Volume 59.6 Å³ per formula unit, formation energy -10.86 eV per formula unit
Same arrangement of atoms: PbMnO3, LaCrO3, LaZrO3, PdYbH3


## Lowest-energy products of mixtures of solids, 0 K

3 Tc2O7 + 14 La ⟶ 6 Tc + 7 La2O3
Formation energies (eV): Tc2O7 -10.9796; La 0.0000; Tc 0.0000; La2O3 -18.5721.
ΔE = 6×(0.0000) + 7×(-18.5721) − 3×(-10.9796) − 14×(0.0000) ≈ -97.07 ± 0.8 eV

3 CdTe + 2 Tb ⟶ 3 Cd + Tb2Te3
Formation energies (eV): CdTe -1.063; Tb 0.000; Cd 0.000; Tb2Te3 -8.157.
ΔE = 3×(0.000) + 1×(-8.157) − 3×(-1.063) − 2×(0.000) ≈ -4.97 ± 0.3 eV

PbBr2 + BBr3: no products of lower energy found

Ac2O3 + B2O3 ⟶ 2 AcBO3
Formation energies (eV): Ac2O3 -18.30; B2O3 -13.42; AcBO3 -16.96.
ΔE = 2×(-16.96) − 1×(-18.30) − 1×(-13.42) = -2.20 ± 0.17 eV

V2O5 + ZnO ⟶ ZnV2O6
Formation energies (eV): V2O5 -16.27; ZnO -3.65; ZnV2O6 -20.16.
ΔE = 1×(-20.16) − 1×(-16.27) − 1×(-3.65) = -0.24 ± 0.15 eV

GeS2 + TiS2: no products of lower energy found

AuBr3 + LuBr3: no products of lower energy found

12 TcCl4 + 16 Rh ⟶ 13 RhCl3 + 3 TcCl3 + 3 Tc3Rh
Formation energies (eV): TcCl4 -4.03140; Rh 0.00000; RhCl3 -3.20468; TcCl3 -3.22272; Tc3Rh -0.68752.
ΔE = 13×(-3.20468) + 3×(-3.22272) + 3×(-0.68752) − 12×(-4.03140) − 16×(0.00000) ≈ -5.01 ± 0.8 eV

3 ZrO2 + 2 Ho2O3 ⟶ Ho4Zr3O12
Formation energies (eV): ZrO2 -11.3988; Ho2O3 -19.5677; Ho4Zr3O12 -74.0479.
ΔE = 1×(-74.0479) − 3×(-11.3988) − 2×(-19.5677) ≈ -0.72 ± 0.3 eV

TiTe2 + Y2Te3: no products of lower energy found


Tc2O7 + 7 Mg -> 2 Tc + 7 MgO   −757 ± 7 kcal/mol
AsCl3 + Gd -> As + GdCl3   −165 ± 2 kcal/mol
ZnSe + BeSe: no products of lower energy found
Pm2S3 + Fe: no products of lower energy found
TiS2 + Ac2S3: no products of lower energy found
CaO + Ce2O3: no products of lower energy found
UF6 + CeF4: no products of lower energy found
CoF3 + IrF4: no products of lower energy found


## Polymorphs of Ta2TcOs (±7 meV/atom)

A) P4/mmm, 63.1 Å³ per formula unit, relative energy 9 meV/atom; a = 4.462 Å, c = 3.169 Å
   Ta (0.000, 0.500, 0.500): 4 Tc at 2.74 Å, 4 Os at 2.74 Å, 6 Ta at 3.16 Å
   Tc (0.500, 0.500, 0.000): 8 Ta at 2.74 Å, 4 Os at 3.16 Å, 2 Tc at 3.17 Å
   Os (0.000, 0.000, 0.000): 8 Ta at 2.74 Å, 4 Tc at 3.16 Å, 2 Os at 3.17 Å

B) Fm-3m, 63.1 Å³ per formula unit, relative energy 0 meV/atom; a = 6.318 Å
   Ta (0.250, 0.750, 0.250): 4 Os at 2.74 Å, 4 Tc at 2.74 Å, 6 Ta at 3.16 Å
   Tc (0.000, 0.500, 0.000): 8 Ta at 2.74 Å, 6 Os at 3.16 Å
   Os (0.000, 0.000, 0.000): 8 Ta at 2.74 Å, 6 Tc at 3.16 Å